Crystal structures (calculated, ±5 kJ/mol per atom)

### CaLu2TiO6
Space group R3 (No. 146), 30 atoms in the conventional cell
Cell: a = 5.506 Å, c = 14.528 Å
Ca ×3 at 0.0000 0.0000 0.0130
Lu ×3 at 0.0000 0.0000 0.2908
Lu ×3 at 0.6667 0.3333 0.1278
Ti ×3 at 0.3333 0.6667 0.1667
O ×9 at 0.0530 0.6550 0.0716
O ×9 at 0.6266 0.6339 0.2288
Volume 127.2 Å³ per formula unit, formation energy -3500 kJ/mol
Same arrangement of atoms: CaY2ZrO6, Mg2MnWO6, Mn2FeNbO6, CaBi2SnO6

### CaLu2ZrO6
Space group C2 (No. 5), 20 atoms in the conventional cell
Cell: a = 6.281 Å, b = 8.970 Å, c = 5.763 Å, β = 114.62 °
Ca ×2 at 0.5000 0.6422 0.5000
Lu ×2 at 0.0000 0.5670 0.0000
Lu ×2 at 0.0000 0.7572 0.5000
Zr ×2 at 0.0000 0.9440 0.0000
O ×4 at 0.6840 0.4451 0.7653
O ×4 at 0.1723 0.7586 0.2430
O ×4 at 0.2400 0.5893 0.7711
Volume 147.6 Å³ per formula unit, formation energy -3561 kJ/mol

### CaLu2S4
Space group Pnma (No. 62), 28 atoms in the conventional cell
Cell: a = 12.719 Å, b = 3.812 Å, c = 12.883 Å
Ca ×4 at 0.8690 0.2500 0.9161
Lu ×4 at 0.6066 0.2500 0.0827
Lu ×4 at 0.6477 0.2500 0.7020
S ×4 at 0.7164 0.2500 0.2615
S ×4 at 0.7587 0.2500 0.5259
S ×4 at 0.9685 0.2500 0.1184
S ×4 at 0.5344 0.2500 0.8815
Volume 156.1 Å³ per formula unit, formation energy -1622 kJ/mol

### CaLu2Te4
Space group P2/m (No. 10), 7 atoms in the conventional cell
Cell: a = 7.337 Å, b = 4.295 Å, c = 7.618 Å, β = 107.76 °
Ca ×1 at 0.0000 0.0000 0.0000
Lu ×1 at 0.5000 0.0000 0.5000
Lu ×1 at 0.0000 0.5000 0.5000
Te ×2 at 0.2625 0.5000 0.2582
Te ×2 at 0.7537 0.0000 0.2640
Volume 228.6 Å³ per formula unit, formation energy -1117 kJ/mol

### CaMg2
Space group P-3m1 (No. 164), 6 atoms in the conventional cell
Cell: a = 5.381 Å, c = 6.699 Å
Ca ×2 at 0.6667 0.3333 0.8227
Mg ×2 at 0.3333 0.6667 0.6611
Mg ×1 at 0.0000 0.0000 0.0000
Mg ×1 at 0.0000 0.0000 0.5000
Volume 84.0 Å³ per formula unit, formation energy -7 kJ/mol
Same arrangement of atoms: Mg2Y

### Ca2Mg
Space group P-3m1 (No. 164), 6 atoms in the conventional cell
Cell: a = 3.816 Å, c = 17.417 Å
Ca ×2 at 0.3333 0.6667 0.9070
Ca ×2 at 0.6667 0.3333 0.7210
Mg ×2 at 0.3333 0.6667 0.5660
Volume 109.8 Å³ per formula unit, formation energy 19 kJ/mol

### CaMg
Space group R-3m (No. 166), 6 atoms in the conventional cell
Cell: a = 3.716 Å, c = 16.644 Å
Ca ×3 at 0.0000 0.0000 0.0000
Mg ×3 at 0.3333 0.6667 0.1667
Volume 66.4 Å³ per formula unit, formation energy 14 kJ/mol
Same arrangement of atoms: HgTl, ThHg, MgGa

### CaMg2
Space group C2/m (No. 12), 12 atoms in the conventional cell
Cell: a = 12.276 Å, b = 3.554 Å, c = 8.411 Å, β = 110.59 °
Ca ×4 at 0.8410 0.0000 0.8816
Mg ×4 at 0.6507 0.5000 0.5312
Mg ×4 at 0.5365 0.0000 0.7396
Volume 85.9 Å³ per formula unit, formation energy -3 kJ/mol


Crystal structure (±0.05 eV per atom)

CaMg
Space group Cm (No. 8), 12 atoms in the conventional cell
Cell: a = 13.187 Å, b = 3.893 Å, c = 7.742 Å, β = 106.93 °
Ca ×2 at 0.0507 0.0000 0.0722
Ca ×2 at 0.3458 0.0000 0.2224
Ca ×2 at 0.3617 0.0000 0.7112
Mg ×2 at 0.1829 0.5000 0.4168
Mg ×2 at 0.0391 0.0000 0.5572
Mg ×2 at 0.1868 0.5000 0.8535
Volume 63.4 Å³ per formula unit, formation energy -0.04 eV per formula unit